Relaxed crystal structures (calculated, ±0.05 eV per atom)

CsCuTiOF5
Space group Cm (No. 8), 36 atoms in the conventional cell
Cell: a = 12.504 Å, b = 7.079 Å, c = 7.456 Å, β = 123.21 °
Cs ×2 at 0.1249 0.5000 0.3752; neighbours 15 F at 3.01–3.80 Å, 3 O at 3.46–3.64 Å
Cs ×2 at 0.8695 0.5000 0.6292; neighbours 15 F at 3.06–3.92 Å, 3 O at 3.41–3.65 Å
Ti ×2 at 0.0063 0.0000 0.0288; neighbours 2 O at 1.68–2.13 Å, 4 F at 1.93 Å
Ti ×2 at 0.9942 0.0000 0.5210; neighbours 2 O at 1.70–2.19 Å, 4 F at 1.91 Å
Cu ×4 at 0.7501 0.7504 0.9962; neighbours 6 F at 1.89–2.20 Å
O ×2 at 0.0452 0.0000 0.2832; neighbours 2 Ti at 1.68–2.19 Å, 3 Cs at 3.41–3.64 Å
O ×2 at 0.9548 0.0000 0.7057; neighbours 2 Ti at 1.70–2.13 Å, 3 Cs at 3.46–3.65 Å
F ×4 at 0.1252 0.1895 0.6518; neighbours 1 Ti at 1.92 Å, 1 Cu at 2.20 Å, 3 Cs at 3.01–3.81 Å
F ×2 at 0.8142 0.5000 0.0586; neighbours 2 Cu at 1.89 Å, 3 Cs at 3.26–3.92 Å
F ×4 at 0.1247 0.1961 0.0688; neighbours 1 Ti at 1.93 Å, 1 Cu at 1.96 Å, 3 Cs at 3.14–3.84 Å
F ×4 at 0.8761 0.1935 0.9252; neighbours 1 Ti at 1.94 Å, 1 Cu at 1.96 Å, 3 Cs at 3.06–3.80 Å
F ×4 at 0.8765 0.1927 0.3412; neighbours 1 Ti at 1.91 Å, 1 Cu at 2.20 Å, 3 Cs at 3.09–3.69 Å
F ×2 at 0.1855 0.5000 0.9320; neighbours 2 Cu at 1.89 Å, 3 Cs at 3.31–3.79 Å
Volume 138.0 Å³ per formula unit, formation energy -26.08 eV per formula unit

---

K2Ca2C2O3F2
Space group Cmc2_1 (No. 36), 44 atoms in the conventional cell
Cell: a = 9.055 Å, b = 9.856 Å, c = 7.954 Å
K ×8 at 0.2495 0.8756 0.0122; neighbours 3 F at 2.70–2.81 Å, 3 O at 2.77–2.86 Å
Ca ×4 at 0.0000 0.1208 0.1697; neighbours 2 F at 2.25 Å, 3 O at 2.32–2.34 Å
Ca ×4 at 0.0000 0.3668 0.6748; neighbours 2 F at 2.28 Å, 3 O at 2.33–2.46 Å
C ×4 at 0.0000 0.3714 0.3127; neighbours 2 O at 1.30 Å
C ×4 at 0.0000 0.8490 0.3287; neighbours 1 O at 1.33 Å
O ×4 at 0.0000 0.2615 0.4040; neighbours 1 C at 1.30 Å, 2 Ca at 2.32–2.39 Å, 2 K at 2.77 Å
O ×4 at 0.0000 0.4829 0.4012; neighbours 1 C at 1.31 Å, 2 Ca at 2.33–2.46 Å, 2 K at 2.81 Å
O ×4 at 0.0000 0.9714 0.3985; neighbours 1 C at 1.33 Å, 2 Ca at 2.34 Å, 2 K at 2.86 Å
F ×8 at 0.2484 0.8809 0.6668; neighbours 2 Ca at 2.25–2.28 Å, 3 K at 2.70–2.81 Å
Volume 177.5 Å³ per formula unit, formation energy -21.92 eV per formula unit

---

SmAl3Br12
Space group P3_121 (No. 152), 48 atoms in the conventional cell
Cell: a = 10.231 Å, c = 18.200 Å
Sm ×3 at 0.7266 0.0000 0.8333; neighbours 8 Br at 2.91–3.06 Å
Al ×6 at 0.3097 0.6329 0.2256; neighbours 4 Br at 2.24–2.37 Å
Al ×3 at 0.1030 0.0000 0.3333; neighbours 4 Br at 2.29 Å
Br ×6 at 0.0738 0.2010 0.3644; neighbours 1 Al at 2.29 Å, 1 Sm at 3.05 Å
Br ×6 at 0.0776 0.5785 0.2808; neighbours 1 Al at 2.37 Å, 1 Sm at 2.91 Å
Br ×6 at 0.4978 0.2867 0.0351; neighbours 1 Al at 2.24 Å
Br ×6 at 0.2360 0.5324 0.4561; neighbours 1 Al at 2.35 Å, 1 Sm at 2.97 Å
Br ×6 at 0.2427 0.0285 0.2293; neighbours 1 Al at 2.30 Å, 1 Sm at 3.06 Å
Br ×6 at 0.2988 0.4181 0.1885; neighbours 1 Al at 2.25 Å
Volume 550.0 Å³ per formula unit, formation energy -24.26 eV per formula unit
Same arrangement of atoms: PrAl3Br12

---

Yb3Ti
Space group I4/mmm (No. 139), 8 atoms in the conventional cell
Cell: a = 4.868 Å, c = 9.586 Å
Yb ×4 at 0.5000 0.0000 0.7500; neighbours 4 Ti at 3.42 Å, 8 Yb at 3.42–3.44 Å
Yb ×2 at 0.0000 0.0000 0.5000; neighbours 8 Yb at 3.42 Å, 4 Ti at 3.44 Å
Ti ×2 at 0.0000 0.0000 0.0000; neighbours 12 Yb at 3.42–3.44 Å
Volume 113.6 Å³ per formula unit, formation energy 1.51 eV per formula unit
Same arrangement of atoms: TmPu3, NaIn3, GdY3, Na3Mg

---

Li5CrC4O12
Space group P2_1/c (No. 14), 88 atoms in the conventional cell
Cell: a = 11.526 Å, b = 9.050 Å, c = 8.302 Å, β = 94.61 °
Li ×4 at 0.4198 0.3511 0.5909; neighbours 4 O at 1.95–2.12 Å
Li ×4 at 0.4133 0.8325 0.5771; neighbours 4 O at 1.90–2.03 Å
Li ×4 at 0.2694 0.0608 0.7334; neighbours 6 O at 1.88–2.45 Å
Li ×4 at 0.1472 0.2738 0.5706; neighbours 4 O at 1.87–2.19 Å
Li ×4 at 0.1272 0.9530 0.5182; neighbours 5 O at 1.98–2.23 Å
Cr ×4 at 0.2409 0.6062 0.7054; neighbours 6 O at 1.95–2.04 Å
C ×4 at 0.4866 0.5828 0.7734; neighbours 3 O at 1.26–1.33 Å
C ×4 at 0.2862 0.3299 0.8727; neighbours 3 O at 1.26–1.33 Å
C ×4 at 0.2299 0.8184 0.8784; neighbours 3 O at 1.26–1.30 Å
C ×4 at 0.0135 0.1232 0.7861; neighbours 3 O at 1.25–1.32 Å
O ×4 at 0.4908 0.1554 0.5989; neighbours 1 C at 1.26 Å, 2 Li at 1.90–1.95 Å
O ×4 at 0.4629 0.9617 0.7559; neighbours 1 C at 1.27 Å, 3 Li at 1.94–2.40 Å
O ×4 at 0.4068 0.6318 0.6623; neighbours 1 C at 1.33 Å, 1 Li at 1.95 Å, 1 Cr at 1.99 Å
O ×4 at 0.3311 0.2027 0.8828; neighbours 1 C at 1.26 Å, 2 Li at 1.88–2.00 Å
O ×4 at 0.2486 0.3953 0.9925; neighbours 1 C at 1.26 Å, 3 Li at 1.98–2.06 Å
O ×4 at 0.2762 0.3932 0.7283; neighbours 1 C at 1.33 Å, 1 Cr at 1.98 Å, 2 Li at 2.12–2.19 Å
O ×4 at 0.2141 0.8286 0.7232; neighbours 1 C at 1.29 Å, 1 Cr at 2.04 Å, 2 Li at 2.19–2.21 Å
O ×4 at 0.2657 0.6894 0.9287; neighbours 1 C at 1.30 Å, 1 Cr at 2.00 Å, 2 Li at 2.03–2.23 Å
O ×4 at 0.2123 0.9249 0.9702; neighbours 1 C at 1.26 Å, 1 Cr at 1.97 Å, 1 Li at 2.45 Å
O ×4 at 0.0980 0.1072 0.6956; neighbours 1 C at 1.28 Å, 3 Li at 1.94–2.08 Å
O ×4 at 0.0862 0.5662 0.7732; neighbours 1 C at 1.32 Å, 1 Cr at 1.95 Å, 1 Li at 2.06 Å
O ×4 at 0.9786 0.6893 0.5815; neighbours 1 C at 1.25 Å, 1 Li at 1.87 Å
Volume 215.8 Å³ per formula unit, formation energy -43.20 eV per formula unit

---

Na2CuGaF6
Space group Fm-3m (No. 225), 40 atoms in the conventional cell
Cell: a = 8.032 Å
Na ×8 at 0.7500 0.2500 0.2500; neighbours 12 F at 2.84 Å
Ga ×4 at 0.0000 0.0000 0.5000; neighbours 6 F at 1.87 Å
Cu ×4 at 0.0000 0.0000 0.0000; neighbours 6 F at 2.15 Å
F ×24 at 0.5000 0.5000 0.7324; neighbours 1 Ga at 1.87 Å, 1 Cu at 2.15 Å, 4 Na at 2.84 Å
Volume 129.5 Å³ per formula unit, formation energy -25.58 eV per formula unit
Same arrangement of atoms: Pb2FeTaO6, NiLa2TiO6, Cs2SmAuCl6, Cs2RbAsI6


Relaxed crystal structure (±1.2 kcal/mol per atom)

ScH3C3O6
Space group P2_1/c (No. 14), 52 atoms in the conventional cell
Cell: a = 10.286 Å, b = 6.533 Å, c = 8.830 Å, β = 98.95 °
Sc ×2 at 0.0000 0.5000 0.5000; neighbours 6 O at 2.05–2.11 Å
Sc ×2 at 0.5000 0.5000 0.0000; neighbours 6 O at 2.08–2.10 Å
H ×4 at 0.7461 0.6651 0.8113; neighbours 1 C at 1.10 Å
H ×4 at 0.1292 0.9517 0.3625; neighbours 1 C at 1.09 Å
H ×4 at 0.3085 0.7641 0.7197; neighbours 1 C at 1.09 Å
C ×4 at 0.9349 0.5858 0.1517; neighbours 1 H at 1.09 Å, 2 O at 1.26 Å
C ×4 at 0.2838 0.7847 0.1000; neighbours 1 H at 1.09 Å, 2 O at 1.25 Å
C ×4 at 0.6480 0.7115 0.7549; neighbours 1 H at 1.10 Å, 2 O at 1.25 Å
O ×4 at 0.3497 0.7844 0.5031; neighbours 1 C at 1.26 Å, 1 Sc at 2.09 Å
O ×4 at 0.6420 0.6726 0.1412; neighbours 1 C at 1.25 Å, 1 Sc at 2.10 Å
O ×4 at 0.4507 0.1466 0.6919; neighbours 1 C at 1.26 Å, 1 Sc at 2.08 Å
O ×4 at 0.0704 0.2063 0.4600; neighbours 1 C at 1.26 Å, 1 Sc at 2.10 Å
O ×4 at 0.0093 0.6097 0.2775; neighbours 1 C at 1.26 Å, 1 Sc at 2.11 Å
O ×4 at 0.8089 0.4091 0.4324; neighbours 1 C at 1.25 Å, 1 Sc at 2.05 Å
Volume 146.5 Å³ per formula unit, formation energy -465 kcal/mol